Relaxed crystal structure (computed, ±0.03 eV/atom)

### Ba3Nb16O23
Space group Cmmm (No. 65), 84 atoms in the conventional cell
Cell: a = 12.430 Å, b = 20.850 Å, c = 4.146 Å
Ba ×4 at 0.0000 0.2990 0.0000; neighbours 12 O at 2.87–2.93 Å
Ba ×2 at 0.0000 0.5000 0.0000; neighbours 12 O at 2.87–2.99 Å
Nb ×8 at 0.1672 0.1954 0.5000; neighbours 5 O at 2.08–2.19 Å, 4 Nb at 2.83–2.86 Å
Nb ×8 at 0.3310 0.1009 0.5000; neighbours 5 O at 2.06–2.11 Å, 4 Nb at 2.83–2.89 Å
Nb ×4 at 0.0000 0.8988 0.5000; neighbours 4 O at 2.07–2.11 Å, 2 Nb at 2.86 Å
Nb ×8 at 0.1706 0.1016 0.0000; neighbours 4 O at 2.05–2.12 Å, 4 Nb at 2.85–2.88 Å
Nb ×4 at 0.1717 0.0000 0.5000; neighbours 4 O at 2.07–2.13 Å, 2 Nb at 2.89 Å
O ×4 at 0.0000 0.3970 0.5000; neighbours 2 Nb at 2.10 Å, 4 Ba at 2.91–2.99 Å
O ×4 at 0.0000 0.7990 0.5000; neighbours 3 Nb at 2.08 Å, 2 Ba at 2.91 Å
O ×8 at 0.8400 0.8002 0.0000; neighbours 3 Nb at 2.05–2.08 Å, 1 Ba at 2.87 Å
O ×8 at 0.8344 0.6996 0.5000; neighbours 3 Nb at 2.06–2.19 Å, 2 Ba at 2.92 Å
O ×8 at 0.3383 0.0990 0.0000; neighbours 3 Nb at 2.08 Å, 2 Ba at 2.88–2.93 Å
O ×4 at 0.3399 0.0000 0.5000; neighbours 3 Nb at 2.09–2.11 Å, 2 Ba at 2.87 Å
O ×4 at 0.0000 0.9032 0.0000; neighbours 4 Nb at 2.07–2.12 Å
O ×2 at 0.0000 0.0000 0.5000; neighbours 4 Nb at 2.11–2.13 Å
O ×4 at 0.8345 0.0000 0.0000; neighbours 4 Nb at 2.07–2.12 Å
Volume 537.2 Å³ per formula unit, formation energy -2.623 eV/atom

* * *

Relaxed crystal structure (±3 kJ/mol per atom)

CaPbTi2O6
Space group Amm2 (No. 38), 20 atoms in the conventional cell
Cell: a = 3.785 Å, b = 7.563 Å, c = 8.645 Å
Ca ×2 at 0.5000 0.5000 0.4482; neighbours 8 O at 2.38–2.55 Å
Ti ×4 at 0.0000 0.2457 0.2334; neighbours 6 O at 1.75–2.62 Å
Pb ×2 at 0.5000 0.5000 0.9699; neighbours 8 O at 2.35–2.98 Å
O ×4 at 0.0000 0.2040 0.0338; neighbours 2 Ti at 1.75–2.62 Å, 2 Ca at 2.55 Å, 2 Pb at 2.98 Å
O ×4 at 0.5000 0.7448 0.7866; neighbours 2 Ti at 1.95 Å, 1 Ca at 2.38 Å, 1 Pb at 2.44 Å
O ×2 at 0.0000 0.5000 0.8098; neighbours 2 Ti at 1.97 Å, 2 Pb at 2.35 Å
O ×2 at 0.0000 0.5000 0.2567; neighbours 2 Ti at 1.93 Å, 2 Ca at 2.51 Å
Volume 123.7 Å³ per formula unit, formation energy −2843 kJ/mol